# Mixtures of solids and their lowest-energy products at 0 K (computed)

2 AlF3 + 3 Eu → 2 Al + 3 EuF2   -6.07 ± 0.2 eV
EuO + Tc: no products of lower energy found
2 PrCl3 + 3 Sm → 2 Pr + 3 SmCl2   -3.34 ± 0.2 eV
BaI2 + TlI: no products of lower energy found
PbO2 + Hf → Pb + HfO2   -8.82 ± 0.08 eV
SrO + Tb2O3 → SrTb2O4   -0.06 ± 0.12 eV
ZnO + Gd2O3: no products of lower energy found
2 Eu2S3 + W → 4 EuS + WS2   -2.39 ± 0.4 eV

2 AlF3 + 3 Pu ⟶ PuAl2 + 2 PuF3   −289 ± 20 kJ/mol
WBr4 + 4 Cs ⟶ W + 4 CsBr   −1351 ± 17 kJ/mol
TmBr3 + PrBr3: no products of lower energy found